Relaxed crystal structure (calculated, from a machine-learned potential, ±0.03 eV/atom)

LiTl3Mo2O8
Space group P6_3mc (No. 186), 28 atoms in the conventional cell
Cell: a = 5.967 Å, c = 15.663 Å
Li ×2; neighbours 4 O at 1.85–1.91 Å
Tl ×2; neighbours 10 O at 3.00–3.04 Å
Tl ×2; neighbours 9 O at 2.75–3.12 Å
Tl ×2; neighbours 3 O at 2.59 Å
Mo ×2; neighbours 4 O at 1.75–1.78 Å
Mo ×2; neighbours 4 O at 1.73–1.78 Å
O ×6; neighbours 1 Mo at 1.78 Å, 1 Li at 1.91 Å, 3 Tl at 3.03–3.12 Å
O ×6; neighbours 1 Mo at 1.78 Å, 4 Tl at 2.59–3.04 Å
O ×2; neighbours 1 Mo at 1.73 Å, 1 Li at 1.85 Å
O ×2; neighbours 1 Mo at 1.75 Å, 1 Tl at 3.00 Å
Volume 241.5 Å³ per formula unit, formation energy -1.724 eV/atom


Relaxed crystal structures (±0.05 eV per atom)

CaCu3GaSe4
Space group P-43m (No. 215), 9 atoms in the conventional cell
Cell: a = 5.938 Å
Ca ×1 at 0.0000 0.0000 0.0000
Ga ×1 at 0.5000 0.5000 0.5000
Cu ×3 at 0.5000 0.0000 0.5000
Se ×4 at 0.7314 0.7314 0.7314
Volume 209.3 Å³ per formula unit, formation energy -5.85 eV per formula unit
Same arrangement of atoms: CaCu3VSe4, BaCu3AlSe4, ZnCu3YSe4, ZnCu3VSe4

H4BAsNO4F
Space group Cc (No. 9), 48 atoms in the conventional cell
Cell: a = 4.408 Å, b = 8.076 Å, c = 12.571 Å, β = 90.38 °
B ×4 at 0.5884 0.1605 0.6907
As ×4 at 0.5831 0.4832 0.7726
H ×4 at 0.4705 0.2652 0.9629
H ×4 at 0.2863 0.0853 0.9779
H ×4 at 0.6600 0.0849 0.9592
H ×4 at 0.5203 0.1531 0.0743
N ×4 at 0.4836 0.1476 0.9945
O ×4 at 0.3605 0.1282 0.7720
O ×4 at 0.7519 0.3118 0.7220
O ×4 at 0.8131 0.0276 0.6803
O ×4 at 0.4675 0.4692 0.8960
F ×4 at 0.4546 0.1766 0.5903
Volume 111.9 Å³ per formula unit, formation energy -17.74 eV per formula unit

MnSe
Space group P6_3/mmc (No. 194), 4 atoms in the conventional cell
Cell: a = 3.831 Å, c = 6.343 Å
Mn ×2 at 0.0000 0.0000 0.0000
Se ×2 at 0.6667 0.3333 0.2500
Volume 40.3 Å³ per formula unit, formation energy -1.91 eV per formula unit
Same arrangement of atoms: CrH, CuS, NiS, NdO

Na4CaSn3P6O24
Space group P1 (No. 1), 114 atoms in the conventional cell
Cell: a = 8.714 Å, b = 8.769 Å, c = 22.065 Å, α = 89.95 °, β = 89.84 °, γ = 60.23 °
Na: neighbours 6 to 9 O at 2.21–3.01 Å
Ca: neighbours 6 to 7 O at 2.16–2.62 Å
Sn: neighbours 6 O at 1.98–2.09 Å
P: neighbours 4 O at 1.49–1.58 Å
O: neighbours 1 P at 1.49–1.58 Å, 0 to 1 Ca at 2.16–2.62 Å, 0 to 3 Na at 2.21–3.01 Å, 0 to 1 Sn at 1.98–2.09 Å
Volume 487.9 Å³ per formula unit, formation energy -94.92 eV per formula unit

CaPNO11
Space group P1 (No. 1), 28 atoms in the conventional cell
Cell: a = 6.013 Å, b = 6.921 Å, c = 11.212 Å, α = 89.83 °, β = 89.97 °, γ = 69.67 °
Ca ×1 at 0.6478 0.0931 0.6975
Ca ×1 at 0.3520 0.9071 0.1980
P ×1 at 0.6505 0.9577 0.3815
P ×1 at 0.3496 0.0424 0.8815
N ×1 at 0.5318 0.3720 0.0895
N ×1 at 0.4673 0.6303 0.5896
O ×1 at 0.6796 0.0012 0.5096
O ×1 at 0.3209 0.9990 0.0098
O ×1 at 0.6214 0.7576 0.3492
O ×1 at 0.3785 0.2425 0.8483
O ×1 at 0.4947 0.1280 0.3038
O ×1 at 0.5055 0.8721 0.8043
O ×1 at 0.9411 0.9281 0.3325
O ×1 at 0.0591 0.0717 0.8328
O ×1 at 0.9602 0.8896 0.2164
O ×1 at 0.0396 0.1103 0.7166
O ×1 at 0.0577 0.4606 0.2263
O ×1 at 0.9413 0.5396 0.7260
O ×1 at 0.3007 0.7647 0.5524
O ×1 at 0.6976 0.2371 0.0523
O ×1 at 0.9977 0.7030 0.9789
O ×1 at 0.0017 0.2953 0.4786
O ×1 at 0.0063 0.3077 0.2205
O ×1 at 0.9938 0.6921 0.7207
O ×1 at 0.5051 0.5417 0.1260
O ×1 at 0.4966 0.4588 0.6244
O ×1 at 0.0885 0.4283 0.4812
O ×1 at 0.9133 0.5683 0.9806
Volume 218.8 Å³ per formula unit, formation energy -14.19 eV per formula unit

Li3BP2O8
Space group P-1 (No. 2), 28 atoms in the conventional cell
Cell: a = 5.128 Å, b = 7.366 Å, c = 7.692 Å, α = 101.15 °, β = 105.46 °, γ = 90.11 °
Li ×2 at 0.2263 0.8660 0.6967
Li ×2 at 0.3240 0.5134 0.8533
Li ×2 at 0.8565 0.4720 0.6069
B ×2 at 0.7422 0.0403 0.7691
P ×2 at 0.6314 0.7857 0.4536
P ×2 at 0.8802 0.7479 0.9442
O ×2 at 0.9458 0.1898 0.8531
O ×2 at 0.5306 0.8879 0.2883
O ×2 at 0.0562 0.6924 0.8145
O ×2 at 0.7998 0.6286 0.4006
O ×2 at 0.7167 0.9192 0.8941
O ×2 at 0.6875 0.5938 0.9403
O ×2 at 0.8228 0.9367 0.6082
O ×2 at 0.3996 0.7268 0.5187
Volume 137.2 Å³ per formula unit, formation energy -37.24 eV per formula unit

Na6HfHS5O21
Space group P2_1 (No. 4), 68 atoms in the conventional cell
Cell: a = 8.601 Å, b = 10.718 Å, c = 10.234 Å, β = 95.23 °
Na ×2 at 0.5574 0.6732 0.4685
Na ×2 at 0.9450 0.3407 0.9523
Na ×2 at 0.0801 0.0067 0.5572
Na ×2 at 0.6417 0.6625 0.8506
Na ×2 at 0.1843 0.6493 0.2850
Na ×2 at 0.4220 0.9401 0.7594
Hf ×2 at 0.7111 0.9801 0.2712
H ×2 at 0.0355 0.9408 0.2941
S ×2 at 0.8267 0.2098 0.3864
S ×2 at 0.7716 0.6854 0.1891
S ×2 at 0.6986 0.9102 0.6008
S ×2 at 0.3278 0.9263 0.3245
S ×2 at 0.7209 0.0538 0.0033
O ×2 at 0.8980 0.1299 0.2838
O ×2 at 0.6758 0.1404 0.3955
O ×2 at 0.9232 0.2064 0.5091
O ×2 at 0.7971 0.3331 0.3331
O ×2 at 0.6736 0.8012 0.2017
O ×2 at 0.7395 0.6043 0.2987
O ×2 at 0.7225 0.6269 0.0638
O ×2 at 0.9360 0.7216 0.1980
O ×2 at 0.6869 0.8851 0.4550
O ×2 at 0.5987 0.0163 0.6260
O ×2 at 0.8601 0.9389 0.6470
O ×2 at 0.6414 0.7970 0.6620
O ×2 at 0.4634 0.9852 0.2646
O ×2 at 0.2947 0.0011 0.4371
O ×2 at 0.1952 0.9349 0.2213
O ×2 at 0.3631 0.7973 0.3569
O ×2 at 0.6225 0.0993 0.1089
O ×2 at 0.8375 0.9746 0.0843
O ×2 at 0.6294 0.9776 0.9092
O ×2 at 0.7949 0.1583 0.9441
O ×2 at 0.9475 0.9422 0.3524
Volume 469.7 Å³ per formula unit, formation energy -67.22 eV per formula unit

Cr2AuSn9
Space group P4/m (No. 83), 12 atoms in the conventional cell
Cell: a = 6.869 Å, c = 5.580 Å
Cr ×2 at 0.5000 0.5000 0.7189
Sn ×4 at 0.3636 0.1677 0.5000
Sn ×4 at 0.6084 0.1872 0.0000
Sn ×1 at 0.0000 0.0000 0.0000
Au ×1 at 0.0000 0.0000 0.5000
Volume 263.3 Å³ per formula unit, formation energy -0.13 eV per formula unit